Relaxed crystal structures (calculated, from a machine-learned potential, ±5 kJ/mol per atom)

### KAgC2N2
Space group P-31c (No. 163), 36 atoms in the conventional cell
Cell: a = 7.224 Å, c = 17.823 Å
K ×4 at 0.3333 0.6667 0.9950; neighbours 6 N at 2.79–2.85 Å
K ×2 at 0.0000 0.0000 0.0000; neighbours 6 N at 2.82 Å
Ag ×6 at 0.1687 0.8313 0.2500; neighbours 2 C at 2.05 Å, 2 Ag at 3.57 Å
C ×12 at 0.9404 0.6637 0.8563; neighbours 1 N at 1.17 Å, 1 Ag at 2.05 Å
N ×12 at 0.6645 0.9968 0.4176; neighbours 1 C at 1.17 Å, 3 K at 2.79–2.85 Å
Volume 134.2 Å³ per formula unit, formation energy -25 kJ/mol

### Eu3Si4
Space group Immm (No. 71), 14 atoms in the conventional cell
Cell: a = 3.941 Å, b = 4.542 Å, c = 18.167 Å
Eu ×2 at 0.5000 0.0000 0.0000; neighbours 12 Si at 3.23–3.38 Å, 8 Eu at 3.90–4.54 Å
Eu ×4 at 0.0000 0.0000 0.8149; neighbours 7 Si at 3.13–3.21 Å, 10 Eu at 3.82–4.54 Å
Si ×4 at 0.0000 0.0000 0.6379; neighbours 2 Si at 2.38 Å, 7 Eu at 3.13–3.38 Å
Si ×4 at 0.0000 0.5000 0.9354; neighbours 3 Si at 2.35–2.38 Å, 6 Eu at 3.15–3.23 Å
Volume 162.6 Å³ per formula unit, formation energy -381 kJ/mol

### Na14Mg6Ti2Si5S7O48
Space group P1 (No. 1), 246 atoms in the conventional cell
Cell: a = 8.876 Å, b = 15.304 Å, c = 21.715 Å, α = 90.12 °, β = 90.03 °, γ = 90.25 °
Na: neighbours 5 to 8 O at 2.20–3.04 Å
Mg: neighbours 6 O at 1.90–2.51 Å
Ti: neighbours 6 O at 1.75–2.33 Å
Si: neighbours 4 O at 1.58–1.73 Å
S: neighbours 4 O at 1.45–1.50 Å
O: neighbours 0 to 1 S at 1.45–1.50 Å, 0 to 1 Mg at 1.90–2.51 Å, 0 to 4 Na at 2.20–3.04 Å, 0 to 1 Si at 1.58–1.73 Å, 0 to 1 Ti at 1.75–2.33 Å
Volume 983.2 Å³ per formula unit, formation energy -19314 kJ/mol

---

Ca3WCl2O5
Space group Pnma (No. 62), 44 atoms in the conventional cell
Cell: a = 11.776 Å, b = 5.565 Å, c = 11.088 Å
Ca ×4 at 0.8603 0.2500 0.8339; neighbours 5 O at 2.33–2.41 Å, 3 Cl at 3.08 Å
Ca ×4 at 0.8353 0.2500 0.3303; neighbours 4 O at 2.28–2.31 Å, 3 Cl at 2.69–3.57 Å
Ca ×4 at 0.3411 0.7500 0.9194; neighbours 4 O at 2.31–2.33 Å, 4 Cl at 2.73–3.21 Å
W ×4 at 0.3091 0.7500 0.4158; neighbours 5 O at 1.73–1.91 Å
Cl ×4 at 0.4652 0.7500 0.7118; neighbours 5 Ca at 2.69–3.57 Å
Cl ×4 at 0.5227 0.7500 0.0854; neighbours 5 Ca at 2.82–3.29 Å
O ×4 at 0.5438 0.2500 0.5883; neighbours 1 W at 1.73 Å, 1 Ca at 2.33 Å
O ×8 at 0.2364 0.4821 0.0326; neighbours 1 W at 1.91 Å, 3 Ca at 2.31–2.39 Å
O ×8 at 0.2597 0.9775 0.3009; neighbours 1 W at 1.89 Å, 3 Ca at 2.28–2.41 Å
Volume 181.7 Å³ per formula unit, formation energy −3126 kJ/mol

---

MgMn6O11F
Space group Pm (No. 6), 19 atoms in the conventional cell
Cell: a = 6.455 Å, b = 2.833 Å, c = 11.273 Å, β = 102.74 °
Mg ×1 at 0.5259 0.5000 0.5049; neighbours 5 O at 2.00–2.09 Å, 1 F at 2.18 Å
Mn ×1 at 0.0024 0.5000 0.0013; neighbours 6 O at 1.85–1.99 Å
Mn ×1 at 0.9196 0.0000 0.7137; neighbours 5 O at 1.90–1.98 Å
Mn ×1 at 0.4986 0.0000 0.9972; neighbours 6 O at 1.89–1.96 Å
Mn ×1 at 0.5909 0.5000 0.2779; neighbours 5 O at 1.87–1.97 Å, 1 F at 2.25 Å
Mn ×1 at 0.4034 0.5000 0.7108; neighbours 6 O at 1.86–2.11 Å
Mn ×1 at 0.0676 0.0000 0.2882; neighbours 3 O at 1.81–1.95 Å, 2 F at 1.96 Å
O ×1 at 0.9486 0.0000 0.8927; neighbours 3 Mn at 1.85–1.98 Å
O ×1 at 0.3006 0.5000 0.9838; neighbours 3 Mn at 1.89–1.98 Å
O ×1 at 0.1101 0.5000 0.7024; neighbours 3 Mn at 1.88–1.90 Å
O ×1 at 0.6975 0.5000 0.0093; neighbours 3 Mn at 1.90–1.99 Å
O ×1 at 0.6150 0.0000 0.4013; neighbours 2 Mn at 1.97 Å, 2 Mg at 2.00 Å
O ×1 at 0.4636 0.0000 0.8196; neighbours 3 Mn at 1.86–1.96 Å
O ×1 at 0.3707 0.0000 0.5904; neighbours 2 Mn at 1.94 Å, 2 Mg at 2.09 Å
O ×1 at 0.5268 0.0000 0.1680; neighbours 3 Mn at 1.87–1.89 Å
O ×1 at 0.9014 0.5000 0.3043; neighbours 3 Mn at 1.81–1.96 Å
O ×1 at 0.7116 0.5000 0.6761; neighbours 3 Mn at 1.93–2.11 Å, 1 Mg at 2.04 Å
O ×1 at 0.0597 0.0000 0.1142; neighbours 3 Mn at 1.88–1.95 Å
F ×1 at 0.2797 0.5000 0.3374; neighbours 3 Mn at 1.96–2.25 Å, 1 Mg at 2.18 Å
Volume 201.1 Å³ per formula unit, formation energy −3679 kJ/mol

---

LiTm2Pt
Space group Fm-3m (No. 225), 16 atoms in the conventional cell
Cell: a = 6.880 Å
Li ×4 at 0.5000 0.5000 0.5000; neighbours 8 Tm at 2.98 Å
Tm ×8 at 0.2500 0.2500 0.2500; neighbours 4 Pt at 2.98 Å, 4 Li at 2.98 Å, 6 Tm at 3.44 Å
Pt ×4 at 0.5000 0.0000 0.5000; neighbours 8 Tm at 2.98 Å
Volume 81.4 Å³ per formula unit, formation energy −266 kJ/mol

---

RbNO3
Space group R-3c (No. 167), 30 atoms in the conventional cell
Cell: a = 5.743 Å, c = 20.036 Å
Rb ×6 at 0.3333 0.6667 0.6667; neighbours 6 O at 2.86 Å
N ×6 at 0.3333 0.6667 0.4167; neighbours 3 O at 1.25 Å
O ×18 at 0.5513 0.8847 0.4167; neighbours 1 N at 1.25 Å, 2 Rb at 2.86 Å
Volume 95.4 Å³ per formula unit, formation energy −491 kJ/mol